## Relaxed crystal structures (computed, ±0.05 eV/atom)

Na4Ga2Sn2Si3S3O24
Space group P1 (No. 1), 114 atoms in the conventional cell
Cell: a = 8.619 Å, b = 8.700 Å, c = 21.986 Å, α = 88.96 °, β = 87.75 °, γ = 60.61 °
Na: neighbours 5 to 8 O at 2.21–3.05 Å
Ga: neighbours 4 to 6 O at 1.78–2.26 Å
Si: neighbours 4 O at 1.59–1.65 Å
Sn: neighbours 6 O at 1.91–2.28 Å
S: neighbours 4 O at 1.43–1.52 Å
O: neighbours 0 to 1 Si at 1.59–1.65 Å, 0 to 1 Ga at 1.78–2.26 Å, 0 to 2 Na at 2.21–3.05 Å, 0 to 1 S at 1.43–1.52 Å, 0 to 1 Sn at 1.91–2.28 Å
Volume 478.5 Å³ per formula unit, formation energy -2.176 eV/atom

BaSr4
Space group R-3m (No. 166), 15 atoms in the conventional cell
Cell: a = 4.292 Å, c = 52.607 Å
Ba ×3 at 0.0000 0.0000 0.0000; neighbours 6 Ba at 4.29 Å, 6 Sr at 4.35 Å
Sr ×6 at 0.6667 0.3333 0.7347; neighbours 9 Sr at 4.25–4.29 Å, 3 Ba at 4.35 Å
Sr ×6 at 0.0000 0.0000 0.8003; neighbours 12 Sr at 4.25–4.29 Å
Volume 279.8 Å³ per formula unit, formation energy 0.006 eV/atom

MoN2S4
Space group P2_1/c (No. 14), 28 atoms in the conventional cell
Cell: a = 6.911 Å, b = 6.708 Å, c = 13.848 Å, β = 119.40 °
Mo ×4 at 0.6987 0.6825 0.4348; neighbours 2 N at 1.90–2.01 Å, 3 S at 2.13–2.41 Å
S ×4 at 0.8005 0.8504 0.3186; neighbours 1 S at 2.15 Å, 1 Mo at 2.34 Å
S ×4 at 0.6347 0.2302 0.6174; neighbours 1 Mo at 2.13 Å
S ×4 at 0.9640 0.5835 0.6210; neighbours 1 N at 1.63 Å, 1 Mo at 2.41 Å
S ×4 at 0.4872 0.2360 0.3249; neighbours 1 N at 1.52 Å, 1 S at 2.15 Å
N ×4 at 0.6568 0.3916 0.3959; neighbours 1 S at 1.52 Å, 1 Mo at 2.01 Å
N ×4 at 0.1281 0.3064 0.9252; neighbours 1 S at 1.63 Å, 1 Mo at 1.90 Å
Volume 139.8 Å³ per formula unit, formation energy 0.397 eV/atom

Ag4Mn3O8
Space group R32 (No. 155), 180 atoms in the conventional cell
Cell: a = 12.587 Å, c = 15.213 Å
Mn ×9 at 0.5391 0.0000 0.5000; neighbours 6 O at 1.87–1.97 Å
Mn ×9 at 0.3727 0.3333 0.3333; neighbours 6 O at 1.87–1.95 Å
Mn ×18 at 0.9446 0.8477 0.3057; neighbours 6 O at 1.86–1.97 Å
Ag ×3 at 0.0000 0.0000 0.5000; neighbours 6 O at 2.58 Å
Ag ×18 at 0.7834 0.2941 0.4314; neighbours 4 O at 2.19–2.74 Å
Ag ×18 at 0.2689 0.1273 0.5231; neighbours 3 O at 2.18–2.34 Å
Ag ×9 at 0.6706 0.6667 0.6667; neighbours 4 O at 2.26–2.72 Å
O ×18 at 0.2450 0.0573 0.2276; neighbours 2 Mn at 1.87–1.90 Å, 2 Ag at 2.26–2.45 Å
O ×18 at 0.0509 0.1431 0.3659; neighbours 2 Mn at 1.86–1.88 Å, 2 Ag at 2.18–2.58 Å
O ×6 at 0.0000 0.0000 0.2379; neighbours 3 Mn at 1.97 Å
O ×18 at 0.8933 0.7168 0.3845; neighbours 2 Mn at 1.87 Å, 3 Ag at 2.18–2.74 Å
O ×18 at 0.1183 0.6147 0.5881; neighbours 2 Mn at 1.87 Å, 2 Ag at 2.19–2.23 Å
O ×18 at 0.4107 0.3198 0.5790; neighbours 3 Mn at 1.95–1.97 Å, 1 Ag at 2.34 Å
Volume 173.9 Å³ per formula unit, formation energy -1.190 eV/atom

LiPmZn2
Space group Fm-3m (No. 225), 16 atoms in the conventional cell
Cell: a = 6.831 Å
Li ×4 at 0.0000 0.0000 0.0000; neighbours 8 Zn at 2.96 Å, 6 Pm at 3.42 Å
Pm ×4 at 0.0000 0.0000 0.5000; neighbours 8 Zn at 2.96 Å, 6 Li at 3.42 Å, 12 Pm at 4.83 Å
Zn ×8 at 0.2500 0.7500 0.7500; neighbours 4 Li at 2.96 Å, 4 Pm at 2.96 Å
Volume 79.7 Å³ per formula unit, formation energy -0.234 eV/atom

Bi2Ti2O7
Space group Ima2 (No. 46), 44 atoms in the conventional cell
Cell: a = 7.380 Å, b = 10.177 Å, c = 7.521 Å
Ti ×4 at 0.2500 0.2396 0.7571; neighbours 6 O at 1.80–2.27 Å
Ti ×4 at 0.5000 0.5000 0.9930; neighbours 6 O at 1.92–1.99 Å
Bi ×4 at 0.7500 0.2944 0.2266; neighbours 5 O at 2.08–2.63 Å
Bi ×4 at 0.5000 0.0000 0.0594; neighbours 6 O at 2.18–2.63 Å
O ×8 at 0.4490 0.3670 0.1674; neighbours 2 Ti at 1.92–1.95 Å, 1 Bi at 2.38 Å
O ×8 at 0.0658 0.3823 0.7926; neighbours 2 Ti at 1.99–2.01 Å, 1 Bi at 2.18 Å
O ×4 at 0.2500 0.5696 0.0032; neighbours 2 Ti at 1.98 Å, 1 Bi at 2.18 Å
O ×4 at 0.7500 0.6740 0.4792; neighbours 2 Ti at 1.80–2.27 Å, 2 Bi at 2.63 Å
O ×4 at 0.7500 0.1307 0.0615; neighbours 4 Bi at 2.08–2.63 Å
Volume 141.2 Å³ per formula unit, formation energy -2.345 eV/atom